Crystal structures (calculated, from a machine-learned potential, ±6 kJ/mol per atom)

### NpPd2Si2
Space group I4/mmm (No. 139), 10 atoms in the conventional cell
Cell: a = 4.057 Å, c = 10.183 Å
Np ×2 at 0.0000 0.0000 0.0000; neighbours 8 Si at 3.10 Å, 8 Pd at 3.26 Å, 4 Np at 4.06 Å
Si ×4 at 0.5000 0.5000 0.1144; neighbours 1 Si at 2.33 Å, 4 Pd at 2.45 Å, 4 Np at 3.10 Å
Pd ×4 at 0.5000 0.0000 0.2500; neighbours 4 Si at 2.45 Å, 4 Pd at 2.87 Å, 4 Np at 3.26 Å
Volume 83.8 Å³ per formula unit, formation energy -383 kJ/mol
Same arrangement of atoms: SmAu2Si2, HoCu2Si2, HoMn2Si2, BaMg2Si2

### Pr3Np
Space group Pm-3m (No. 221), 4 atoms in the conventional cell
Cell: a = 5.001 Å
Pr ×3 at 0.0000 0.5000 0.5000; neighbours 14 Pr at 3.54–5.00 Å, 4 Np at 3.54 Å
Np ×1 at 0.0000 0.0000 0.0000; neighbours 12 Pr at 3.54 Å
Volume 125.1 Å³ per formula unit, formation energy 69 kJ/mol
Same arrangement of atoms: SmTh3, La3Pb, Sm3Pd

### NpPt
Space group Cmcm (No. 63), 8 atoms in the conventional cell
Cell: a = 3.849 Å, b = 10.733 Å, c = 4.315 Å
Np ×4 at 0.0000 0.6389 0.2500; neighbours 7 Pt at 2.91–3.12 Å, 10 Np at 3.68–4.32 Å
Pt ×4 at 0.0000 0.9104 0.2500; neighbours 2 Pt at 2.89 Å, 7 Np at 2.91–3.12 Å
Volume 44.6 Å³ per formula unit, formation energy -142 kJ/mol

* * *

Crystal structures (±1.5 kcal/mol per atom)

### Pu3Np
Space group I4/mmm (No. 139), 8 atoms in the conventional cell
Cell: a = 4.620 Å, c = 9.224 Å
Pu ×4 at 0.0000 0.5000 0.2500; neighbours 14 Pu at 3.26–4.62 Å, 4 Np at 3.26 Å
Pu ×2 at 0.5000 0.5000 0.0000; neighbours 12 Pu at 3.26–4.62 Å, 6 Np at 3.27–4.61 Å
Np ×2 at 0.0000 0.0000 0.0000; neighbours 14 Pu at 3.26–4.61 Å, 4 Np at 4.62 Å
Volume 98.4 Å³ per formula unit, formation energy 7 kcal/mol

### Np2Re3Si5
Space group P4/mnc (No. 128), 40 atoms in the conventional cell
Cell: a = 10.887 Å, c = 5.505 Å
Np ×8 at 0.5744 0.7365 0.5000; neighbours 9 Si at 2.84–3.18 Å, 7 Re at 3.11–3.63 Å, 4 Np at 3.82–4.01 Å
Re ×8 at 0.8775 0.8557 0.5000; neighbours 6 Si at 2.45–2.53 Å, 2 Re at 2.91 Å, 5 Np at 3.11–3.63 Å
Re ×4 at 0.5000 0.0000 0.2500; neighbours 6 Si at 2.46–2.67 Å, 2 Re at 2.75 Å, 4 Np at 3.28 Å
Si ×8 at 0.6733 0.1733 0.2500; neighbours 3 Re at 2.48–2.67 Å, 2 Si at 2.59 Å, 4 Np at 3.15–3.18 Å
Si ×4 at 0.5000 0.5000 0.2666; neighbours 4 Re at 2.53 Å, 1 Si at 2.57 Å, 4 Np at 2.99 Å
Si ×8 at 0.6853 0.9725 0.5000; neighbours 4 Re at 2.45–2.47 Å, 2 Si at 2.59 Å, 3 Np at 2.84–2.93 Å
Volume 163.1 Å³ per formula unit, formation energy -107 kcal/mol